Crystal structures of V3H5O8 (computed, ±7 meV/atom)

A) Cm, 133.4 Å³ per formula unit, energy above the lowest 0 meV/atom; a = 19.287 Å, b = 3.004 Å, c = 4.728 Å, β = 103.1 °
   V: 6 O at 1.67–2.11 Å
   H: 1 O at 0.99–1.04 Å
   O: 0 to 2 H at 0.99–1.04 Å, 2 to 3 V at 1.67–2.11 Å

B) P1, 140.0 Å³ per formula unit, energy above the lowest 58 meV/atom; a = 2.974 Å, b = 4.880 Å, c = 10.018 Å, α = 76.8 °, β = 81.8 °, γ = 89.8 °
   V: 6 O at 1.67–2.09 Å
   H: 1 O at 0.97–0.99 Å
   O: 2 to 3 V at 1.67–2.09 Å, 0 to 1 H at 0.97–0.99 Å


Relaxed crystal structures (±3 kJ/mol per atom)

### Li2V3TeO8
Space group P-1 (No. 2), 28 atoms in the conventional cell
Cell: a = 5.872 Å, b = 6.192 Å, c = 8.699 Å, α = 95.14 °, β = 90.23 °, γ = 90.22 °
Li ×2 at 0.7504 0.4787 0.8808; neighbours 4 O at 2.01–2.14 Å
Li ×2 at 0.2591 0.0392 0.3483; neighbours 3 O at 1.87–1.89 Å
V ×2 at 0.2421 0.7215 0.7644; neighbours 6 O at 1.97–2.14 Å
V ×1 at 0.0000 0.5000 0.5000; neighbours 6 O at 1.97–2.13 Å
V ×1 at 0.5000 0.5000 0.5000; neighbours 6 O at 1.82–2.10 Å
V ×1 at 0.5000 0.0000 0.0000; neighbours 6 O at 1.95–2.13 Å
V ×1 at 0.0000 0.0000 0.0000; neighbours 6 O at 1.82–2.07 Å
Te ×2 at 0.7540 0.7783 0.2612; neighbours 5 O at 1.95–2.37 Å
O ×2 at 0.7483 0.2188 0.0075; neighbours 3 V at 1.98–2.01 Å, 1 Li at 2.03 Å
O ×2 at 0.2485 0.7167 0.5377; neighbours 3 V at 1.97–2.01 Å
O ×2 at 0.5218 0.0335 0.2246; neighbours 1 Li at 1.88 Å, 2 V at 1.95–2.05 Å, 1 Te at 2.14 Å
O ×2 at 0.0243 0.4776 0.7428; neighbours 2 V at 1.97–2.13 Å, 1 Li at 2.01 Å, 1 Te at 2.05 Å
O ×2 at 0.0131 0.0554 0.2085; neighbours 2 V at 1.82–2.04 Å, 1 Li at 1.89 Å, 1 Te at 2.37 Å
O ×2 at 0.4735 0.4550 0.7356; neighbours 1 Te at 1.97 Å, 1 Li at 2.05 Å, 2 V at 2.10–2.14 Å
O ×2 at 0.7556 0.7676 0.0360; neighbours 1 Te at 1.95 Å, 2 V at 2.07–2.13 Å, 1 Li at 2.14 Å
O ×2 at 0.2655 0.3080 0.4647; neighbours 2 V at 1.82–1.97 Å, 1 Li at 1.87 Å
Volume 157.5 Å³ per formula unit, formation energy -2918 kJ/mol

---

### LiVO2
Space group P1 (No. 1), 32 atoms in the conventional cell
Cell: a = 5.704 Å, b = 5.715 Å, c = 8.425 Å, α = 90.05 °, β = 90.02 °, γ = 90.30 °
Li ×1 at 0.7503 0.2532 0.7536; neighbours 6 O at 1.99–2.26 Å
Li ×1 at 0.5005 0.4996 0.5001; neighbours 6 O at 2.02–2.11 Å
Li ×1 at 0.2486 0.2548 0.2507; neighbours 6 O at 2.01–2.17 Å
Li ×1 at 0.0013 0.5005 0.9998; neighbours 6 O at 2.05–2.22 Å
Li ×1 at 0.7504 0.7470 0.2508; neighbours 6 O at 1.99–2.23 Å
Li ×1 at 0.4985 0.5000 0.9996; neighbours 6 O at 2.02–2.10 Å
Li ×1 at 0.2483 0.7448 0.7534; neighbours 6 O at 2.01–2.19 Å
Li ×1 at 0.0017 0.0002 0.5007; neighbours 6 O at 2.00–2.23 Å
V ×1 at 0.0018 0.0006 0.0016; neighbours 6 O at 1.97–2.02 Å, 2 V at 2.83–2.87 Å
V ×1 at 0.4979 0.9998 0.9997; neighbours 6 O at 1.96–2.11 Å, 2 V at 2.83–2.87 Å
V ×1 at 0.2543 0.7396 0.2492; neighbours 6 O at 1.96–2.09 Å
V ×1 at 0.2527 0.2583 0.7492; neighbours 6 O at 1.97–2.07 Å
V ×1 at 0.0047 0.5002 0.4998; neighbours 6 O at 2.00–2.07 Å
V ×1 at 0.7429 0.7390 0.7480; neighbours 6 O at 1.94–2.09 Å
V ×1 at 0.7424 0.2622 0.2500; neighbours 6 O at 1.94–2.10 Å
V ×1 at 0.4971 0.0000 0.4997; neighbours 6 O at 1.97–2.11 Å
O ×1 at 0.4949 0.0037 0.7498; neighbours 4 V at 2.01–2.11 Å, 2 Li at 2.03 Å
O ×1 at 0.2548 0.2451 0.5064; neighbours 3 V at 1.97–2.05 Å, 3 Li at 2.01–2.16 Å
O ×1 at 0.0027 0.5063 0.2612; neighbours 3 V at 1.96–2.03 Å, 3 Li at 2.00–2.20 Å
O ×1 at 0.9991 0.9998 0.7628; neighbours 3 V at 2.01–2.09 Å, 3 Li at 2.03–2.21 Å
O ×1 at 0.7518 0.2464 0.4855; neighbours 3 V at 1.99–2.04 Å, 3 Li at 2.01–2.26 Å
O ×1 at 0.7459 0.2440 0.0128; neighbours 3 V at 1.99–2.02 Å, 3 Li at 2.04–2.19 Å
O ×1 at 0.7499 0.7609 0.9865; neighbours 3 V at 1.98–2.01 Å, 3 Li at 2.07–2.23 Å
O ×1 at 0.5015 0.4987 0.7506; neighbours 2 V at 1.94–1.97 Å, 4 Li at 2.00–2.11 Å
O ×1 at 0.5016 0.5012 0.2493; neighbours 2 V at 1.94–1.97 Å, 4 Li at 1.99–2.11 Å
O ×1 at 0.2550 0.7554 0.0067; neighbours 3 V at 1.96–2.05 Å, 3 Li at 2.02–2.13 Å
O ×1 at 0.2511 0.2406 0.9930; neighbours 3 V at 1.97–2.06 Å, 3 Li at 2.04–2.17 Å
O ×1 at 0.2526 0.7521 0.4930; neighbours 3 V at 1.98–2.06 Å, 3 Li at 2.02–2.19 Å
O ×1 at 0.9987 0.0001 0.2362; neighbours 3 V at 1.98–2.10 Å, 3 Li at 2.02–2.23 Å
O ×1 at 0.0027 0.4935 0.7367; neighbours 3 V at 1.97–2.05 Å, 3 Li at 1.99–2.22 Å
O ×1 at 0.7497 0.7562 0.5137; neighbours 3 V at 1.98–2.07 Å, 3 Li at 2.00–2.22 Å
O ×1 at 0.4948 0.9964 0.2498; neighbours 4 V at 2.00–2.11 Å, 2 Li at 2.04 Å
Volume 34.3 Å³ per formula unit, formation energy -964 kJ/mol


Li13V24O52
Space group P1 (No. 1), 89 atoms in the conventional cell
Cell: a = 8.309 Å, b = 10.943 Å, c = 11.421 Å, α = 110.01 °, β = 104.14 °, γ = 97.57 °
Li: neighbours 4 to 5 O at 1.89–2.08 Å
V: neighbours 6 O at 1.64–2.32 Å, 0 to 2 V at 2.84–2.88 Å
O: neighbours 2 to 4 V at 1.64–2.32 Å, 0 to 3 Li at 1.89–2.08 Å
Volume 919.4 Å³ per formula unit, formation energy -21190 kJ/mol

LiV5O10
Space group P1 (No. 1), 16 atoms in the conventional cell
Cell: a = 4.945 Å, b = 5.042 Å, c = 7.600 Å, α = 72.49 °, β = 72.96 °, γ = 78.62 °
Li ×1 at 0.4922 0.3847 0.4221
V ×1 at 0.0701 0.9637 0.3204
V ×1 at 0.0198 0.5077 0.0002
V ×1 at 0.6812 0.9798 0.1371
V ×1 at 0.3555 0.0376 0.8576
V ×1 at 0.9722 0.0482 0.6842
O ×1 at 0.0537 0.7711 0.1402
O ×1 at 0.1428 0.2192 0.4632
O ×1 at 0.3415 0.2124 0.0627
O ×1 at 0.2467 0.7662 0.7776
O ×1 at 0.4689 0.7798 0.3234
O ×1 at 0.5719 0.2304 0.6695
O ×1 at 0.7843 0.2498 0.2279
O ×1 at 0.6972 0.8052 0.9337
O ×1 at 0.9083 0.7940 0.5371
O ×1 at 0.9804 0.2446 0.8611
Volume 171.5 Å³ per formula unit, formation energy -3798 kJ/mol

Li2V6O13
Space group C2/m (No. 12), 42 atoms in the conventional cell
Cell: a = 11.825 Å, b = 3.638 Å, c = 10.927 Å, β = 100.75 °
Li ×4 at 0.0849 0.0000 0.1336
V ×4 at 0.1459 0.5000 0.9508
V ×4 at 0.4083 0.0000 0.3933
V ×4 at 0.2932 0.0000 0.6366
O ×4 at 0.4330 0.0000 0.5726
O ×4 at 0.3192 0.5000 0.9919
O ×4 at 0.2601 0.5000 0.5922
O ×4 at 0.1223 0.0000 0.6239
O ×4 at 0.3900 0.0000 0.2022
O ×4 at 0.1554 0.5000 0.2138
O ×2 at 0.0000 0.5000 0.0000
Volume 230.9 Å³ per formula unit, formation energy -4990 kJ/mol

Li3V2O6
Space group P1 (No. 1), 11 atoms in the conventional cell
Cell: a = 4.876 Å, b = 4.965 Å, c = 5.138 Å, α = 100.68 °, β = 103.88 °, γ = 116.85 °
Li ×1 at 0.9994 0.9945 0.9925
Li ×1 at 0.6754 0.3934 0.9548
Li ×1 at 0.3212 0.6147 0.0281
V ×1 at 0.8352 0.1779 0.4527
V ×1 at 0.1862 0.8319 0.5468
O ×1 at 0.7968 0.8046 0.2614
O ×1 at 0.1975 0.2062 0.7467
O ×1 at 0.9487 0.5729 0.7319
O ×1 at 0.4254 0.0533 0.2853
O ×1 at 0.5785 0.9435 0.7362
O ×1 at 0.0356 0.4071 0.2635
Volume 101.4 Å³ per formula unit, formation energy -2577 kJ/mol

Li3V7O12
Space group C2 (No. 5), 44 atoms in the conventional cell
Cell: a = 5.037 Å, b = 8.744 Å, c = 9.628 Å, β = 100.82 °
Li ×4 at 0.2412 0.0859 0.2613
Li ×2 at 0.0000 0.0811 0.5000
V ×2 at 0.5000 0.4147 0.0000
V ×4 at 0.2412 0.2439 0.7397
V ×2 at 0.5000 0.2632 0.5000
V ×2 at 0.5000 0.0696 0.0000
V ×2 at 0.0000 0.4249 0.5000
V ×2 at 0.0000 0.2497 0.0000
O ×4 at 0.3907 0.2396 0.1157
O ×4 at 0.1234 0.0866 0.8833
O ×4 at 0.3876 0.1010 0.6186
O ×4 at 0.6429 0.4135 0.3808
O ×4 at 0.8620 0.4066 0.1203
O ×4 at 0.8914 0.2559 0.6205
Volume 208.3 Å³ per formula unit, formation energy -5240 kJ/mol

LiVO2
Space group Fd-3m (No. 227), 64 atoms in the conventional cell, origin choice 2
Cell: a = 8.255 Å
Li ×16 at 0.0000 0.2500 0.2500
V ×16 at 0.2500 0.2500 0.5000
O ×32 at 0.9940 0.9940 0.2560
Volume 35.2 Å³ per formula unit, formation energy -971 kJ/mol
Same arrangement of atoms: RbTlCl2, LiCoO2, CaMnO2, NaTiO2


Relaxed crystal structures (±5 kJ/mol per atom)

### Li4V5O10
Space group P1 (No. 1), 19 atoms in the conventional cell
Cell: a = 5.042 Å, b = 5.079 Å, c = 7.674 Å, α = 71.38 °, β = 71.22 °, γ = 79.83 °
Li ×1 at 0.4948 0.7668 0.4193; neighbours 6 O at 2.05–2.33 Å
Li ×1 at 0.9814 0.4896 0.5101; neighbours 6 O at 1.98–2.29 Å
Li ×1 at 0.4903 0.3886 0.2214; neighbours 6 O at 2.03–2.33 Å
Li ×1 at 0.4929 0.2286 0.5991; neighbours 6 O at 2.01–2.19 Å
V ×1 at 0.0220 0.9009 0.6890; neighbours 6 O at 1.91–2.09 Å, 2 V at 2.75–2.87 Å
V ×1 at 0.5035 0.0038 0.9950; neighbours 6 O at 1.95–2.09 Å
V ×1 at 0.9981 0.3183 0.8897; neighbours 6 O at 1.89–2.08 Å, 1 V at 2.87 Å
V ×1 at 0.0085 0.6931 0.1056; neighbours 6 O at 1.95–2.08 Å
V ×1 at 0.9841 0.0900 0.3189; neighbours 6 O at 1.73–2.07 Å, 1 V at 2.75 Å
O ×1 at 0.2347 0.9589 0.8602; neighbours 4 V at 2.03–2.06 Å, 1 Li at 2.19 Å
O ×1 at 0.7755 0.8764 0.5231; neighbours 2 V at 1.73–2.09 Å, 3 Li at 2.06–2.19 Å
O ×1 at 0.7735 0.6763 0.9480; neighbours 4 V at 1.97–2.07 Å, 1 Li at 2.33 Å
O ×1 at 0.2533 0.7698 0.2351; neighbours 3 V at 1.97–2.06 Å, 3 Li at 2.10–2.29 Å
O ×1 at 0.2133 0.5467 0.6579; neighbours 2 V at 1.89–1.93 Å, 3 Li at 1.98–2.05 Å
O ×1 at 0.7778 0.4483 0.3356; neighbours 2 V at 1.95 Å, 4 Li at 2.01–2.16 Å
O ×1 at 0.7583 0.2207 0.7628; neighbours 3 V at 1.95–2.02 Å, 2 Li at 2.08–2.10 Å
O ×1 at 0.2268 0.3198 0.0646; neighbours 4 V at 2.02–2.08 Å, 1 Li at 2.19 Å
O ×1 at 0.2332 0.1348 0.4535; neighbours 2 V at 1.91–1.95 Å, 4 Li at 2.04–2.17 Å
O ×1 at 0.7654 0.0578 0.1411; neighbours 4 V at 2.07–2.09 Å, 2 Li at 2.10–2.33 Å
Volume 175.7 Å³ per formula unit, formation energy -4565 kJ/mol

### Na3As2TeO14
Space group P1 (No. 1), 40 atoms in the conventional cell
Cell: a = 7.416 Å, b = 7.428 Å, c = 11.240 Å, α = 91.91 °, β = 92.50 °, γ = 113.01 °
Na ×1 at 0.4829 0.5071 0.7301; neighbours 7 O at 2.32–2.77 Å
Na ×1 at 0.0450 0.5457 0.7266; neighbours 7 O at 2.20–2.86 Å
Na ×1 at 0.5333 0.4465 0.2467; neighbours 8 O at 2.41–2.91 Å
Na ×1 at 0.9678 0.4079 0.2403; neighbours 7 O at 2.29–2.64 Å
Na ×1 at 0.4678 0.9743 0.7697; neighbours 8 O at 2.33–2.86 Å
Na ×1 at 0.5754 0.0208 0.2276; neighbours 7 O at 2.24–2.64 Å
Te ×1 at 0.9557 0.0200 0.7588; neighbours 6 O at 1.84–1.93 Å
Te ×1 at 0.0420 0.9355 0.2826; neighbours 6 O at 1.87–1.96 Å
As ×1 at 0.6712 0.3869 0.9834; neighbours 4 O at 1.63–1.81 Å
As ×1 at 0.3651 0.7009 0.4714; neighbours 4 O at 1.61–1.81 Å
As ×1 at 0.2948 0.6515 0.9969; neighbours 4 O at 1.62–1.81 Å
As ×1 at 0.6448 0.3198 0.5071; neighbours 4 O at 1.62–1.81 Å
O ×1 at 0.7248 0.3228 0.3743; neighbours 1 As at 1.63 Å, 3 Na at 2.31–2.58 Å
O ×1 at 0.3289 0.6717 0.8548; neighbours 1 As at 1.63 Å, 3 Na at 2.33–2.43 Å
O ×1 at 0.2978 0.6648 0.6063; neighbours 1 As at 1.61 Å, 3 Na at 2.27–2.74 Å
O ×1 at 0.6755 0.2889 0.1102; neighbours 1 As at 1.63 Å, 3 Na at 2.32–2.41 Å
O ×1 at 0.7955 0.0859 0.8570; neighbours 1 Te at 1.84 Å, 1 Na at 2.39 Å
O ×1 at 0.1491 0.2802 0.7378; neighbours 1 Te at 1.93 Å, 2 Na at 2.39 Å
O ×1 at 0.1021 0.8330 0.4266; neighbours 1 Te at 1.92 Å
O ×1 at 0.9144 0.0667 0.1814; neighbours 1 Te at 1.96 Å, 2 Na at 2.47 Å
O ×1 at 0.1034 0.9282 0.8671; neighbours 1 Te at 1.92 Å, 1 Na at 2.86 Å
O ×1 at 0.7610 0.8053 0.2907; neighbours 1 Te at 1.93 Å, 2 Na at 2.55–2.58 Å
O ×1 at 0.9758 0.7153 0.1757; neighbours 1 Te at 1.88 Å, 1 Na at 2.40 Å
O ×1 at 0.1290 0.8886 0.7282; neighbours 1 Te at 1.93 Å, 2 Na at 2.36 Å
O ×1 at 0.0683 0.1816 0.3620; neighbours 1 Te at 1.94 Å, 1 Na at 2.51 Å
O ×1 at 0.0084 0.1757 0.6216; neighbours 1 Te at 1.92 Å, 1 Na at 2.86 Å
O ×1 at 0.2942 0.1098 0.2516; neighbours 1 Te at 1.87 Å, 2 Na at 2.44 Å
O ×1 at 0.7170 0.8213 0.7140; neighbours 1 Te at 1.84 Å, 2 Na at 2.32–2.61 Å
O ×1 at 0.9183 0.5075 0.9368; neighbours 1 O at 1.48 Å, 1 As at 1.81 Å, 1 Na at 2.56 Å
O ×1 at 0.5348 0.2877 0.8624; neighbours 1 As at 1.63 Å, 2 Na at 2.37 Å
O ×1 at 0.2338 0.6445 0.3423; neighbours 1 As at 1.66 Å, 1 Na at 2.29 Å
O ×1 at 0.4118 0.4968 0.0540; neighbours 1 O at 1.49 Å, 1 As at 1.81 Å, 1 Na at 2.41 Å
O ×1 at 0.6194 0.6002 0.0218; neighbours 1 O at 1.49 Å, 1 As at 1.81 Å, 1 Na at 2.80 Å
O ×1 at 0.5457 0.9416 0.4545; neighbours 1 O at 1.47 Å, 1 As at 1.79 Å, 1 Na at 2.64 Å
O ×1 at 0.3430 0.8368 0.0902; neighbours 1 As at 1.62 Å, 1 Na at 2.24 Å
O ×1 at 0.4299 0.3779 0.4925; neighbours 1 O at 1.50 Å, 1 As at 1.81 Å, 2 Na at 2.77–2.91 Å
O ×1 at 0.5305 0.5789 0.4484; neighbours 1 O at 1.50 Å, 1 As at 1.81 Å, 1 Na at 2.45 Å
O ×1 at 0.5308 0.0717 0.5511; neighbours 1 O at 1.47 Å, 1 As at 1.80 Å, 1 Na at 2.59 Å
O ×1 at 0.0561 0.4599 0.0155; neighbours 1 O at 1.48 Å, 1 As at 1.81 Å, 1 Na at 2.64 Å
O ×1 at 0.7552 0.4398 0.6302; neighbours 1 As at 1.62 Å, 2 Na at 2.20–2.56 Å
Volume 284.3 Å³ per formula unit, formation energy -1559 kJ/mol

### PrNi4B
Space group P6/mmm (No. 191), 12 atoms in the conventional cell
Cell: a = 5.043 Å, c = 6.963 Å
Pr ×1 at 0.0000 0.0000 0.0000; neighbours 18 Ni at 2.91–3.24 Å, 8 Pr at 3.48–5.04 Å
Pr ×1 at 0.0000 0.0000 0.5000; neighbours 12 Ni at 2.90 Å, 6 B at 2.91 Å, 8 Pr at 3.48–5.04 Å
Ni ×2 at 0.6667 0.3333 0.0000; neighbours 9 Ni at 2.51–2.91 Å, 3 Pr at 2.91 Å
Ni ×6 at 0.5000 0.5000 0.7068; neighbours 2 B at 2.05 Å, 7 Ni at 2.51–2.88 Å, 4 Pr at 2.90–3.24 Å
B ×2 at 0.6667 0.3333 0.5000; neighbours 6 Ni at 2.05 Å, 3 Pr at 2.91 Å
Volume 76.7 Å³ per formula unit, formation energy -246 kJ/mol